Relaxed crystal structure (computed, from a machine-learned potential, ±0.03 eV per atom)

### CoNiTe4
Space group C2/m (No. 12), 12 atoms in the conventional cell
Cell: a = 12.458 Å, b = 3.810 Å, c = 6.612 Å, β = 121.96 °
Co ×2 at 0.0000 0.0000 0.0000; neighbours 6 Te at 2.54 Å
Ni ×2 at 0.5000 0.0000 0.5000; neighbours 6 Te at 2.57 Å
Te ×4 at 0.3768 0.5000 0.2064; neighbours 1 Co at 2.54 Å, 2 Ni at 2.57 Å
Te ×4 at 0.3766 0.0000 0.7133; neighbours 2 Co at 2.55 Å, 1 Ni at 2.58 Å
Volume 133.1 Å³ per formula unit, formation energy −1.71 eV per formula unit